## Relaxed crystal structures (computed, machine-learned potential, ±0.05 eV per atom)

### Ta3Ru2
Space group P4/mmm (No. 123), 10 atoms in the conventional cell
Cell: a = 3.189 Å, c = 15.749 Å
Ta ×2 at 0.5000 0.5000 0.8945; neighbours 4 Ru at 2.78 Å, 10 Ta at 2.80–3.32 Å
Ta ×2 at 0.5000 0.5000 0.3053; neighbours 8 Ru at 2.72 Å, 6 Ta at 3.07–3.19 Å
Ta ×1 at 0.5000 0.5000 0.5000; neighbours 8 Ru at 2.73 Å, 6 Ta at 3.07–3.19 Å
Ta ×1 at 0.0000 0.0000 0.0000; neighbours 12 Ta at 2.80–3.19 Å, 2 Ru at 3.29 Å
Ru ×2 at 0.0000 0.0000 0.2091; neighbours 9 Ta at 2.72–3.29 Å, 5 Ru at 3.05–3.19 Å
Ru ×2 at 0.0000 0.0000 0.4026; neighbours 8 Ta at 2.73 Å, 6 Ru at 3.05–3.19 Å
Volume 80.1 Å³ per formula unit, formation energy -1.58 eV per formula unit

### TaRu
Space group Pm-3m (No. 221), 2 atoms in the conventional cell
Cell: a = 3.147 Å
Ta ×1 at 0.0000 0.0000 0.0000; neighbours 8 Ru at 2.72 Å, 6 Ta at 3.15 Å
Ru ×1 at 0.5000 0.5000 0.5000; neighbours 8 Ta at 2.72 Å, 6 Ru at 3.15 Å
Volume 31.2 Å³ per formula unit, formation energy -0.63 eV per formula unit

### Ta2TcRu
Space group Fm-3m (No. 225), 16 atoms in the conventional cell
Cell: a = 6.303 Å
Ta ×8 at 0.2500 0.2500 0.2500; neighbours 4 Ru at 2.73 Å, 4 Tc at 2.73 Å, 6 Ta at 3.15 Å
Tc ×4 at 0.5000 0.0000 0.5000; neighbours 8 Ta at 2.73 Å, 6 Ru at 3.15 Å
Ru ×4 at 0.0000 0.0000 0.5000; neighbours 8 Ta at 2.73 Å, 6 Tc at 3.15 Å
Volume 62.6 Å³ per formula unit, formation energy -1.83 eV per formula unit

### TaRuTe4
Space group Pmn2_1 (No. 31), 24 atoms in the conventional cell
Cell: a = 3.689 Å, b = 12.430 Å, c = 13.194 Å
Ta ×2 at 0.5000 0.9469 0.5050; neighbours 7 Te at 2.67–3.81 Å, 2 Ru at 2.92 Å, 2 Ta at 3.69 Å
Ta ×2 at 0.5000 0.7223 0.9906; neighbours 6 Te at 2.67–2.89 Å, 2 Ru at 2.94 Å, 2 Ta at 3.69 Å
Te ×2 at 0.5000 0.9293 0.8911; neighbours 3 Ta at 2.83–2.89 Å
Te ×2 at 0.5000 0.8100 0.3487; neighbours 2 Ru at 2.66 Å, 1 Ta at 2.67 Å
Te ×2 at 0.5000 0.6552 0.5943; neighbours 3 Ru at 2.69 Å, 1 Ta at 3.81 Å
Te ×2 at 0.5000 0.5815 0.1433; neighbours 2 Ru at 2.66 Å, 1 Ta at 2.67 Å
Te ×2 at 0.5000 0.4287 0.8966; neighbours 3 Ru at 2.69 Å
Te ×2 at 0.5000 0.3291 0.3446; neighbours 1 Ru at 2.67 Å, 2 Ta at 2.74 Å
Te ×2 at 0.5000 0.1542 0.6070; neighbours 3 Ta at 2.85–2.91 Å
Te ×2 at 0.5000 0.1049 0.1507; neighbours 1 Ru at 2.68 Å, 2 Ta at 2.74 Å
Ru ×2 at 0.5000 0.4614 0.5037; neighbours 6 Te at 2.66–2.69 Å, 2 Ta at 2.94 Å
Ru ×2 at 0.5000 0.2348 0.9883; neighbours 6 Te at 2.66–2.70 Å, 2 Ta at 2.92 Å
Volume 151.3 Å³ per formula unit, formation energy -2.49 eV per formula unit

### TiTaRu2
Space group Fm-3m (No. 225), 16 atoms in the conventional cell
Cell: a = 6.210 Å
Ta ×4 at 0.0000 0.5000 0.5000; neighbours 8 Ru at 2.69 Å, 6 Ti at 3.11 Å
Ti ×4 at 0.5000 0.5000 0.5000; neighbours 8 Ru at 2.69 Å, 6 Ta at 3.11 Å
Ru ×8 at 0.2500 0.2500 0.7500; neighbours 4 Ti at 2.69 Å, 4 Ta at 2.69 Å, 6 Ru at 3.11 Å
Volume 59.9 Å³ per formula unit, formation energy -2.26 eV per formula unit

### TmTaRu2
Space group Fm-3m (No. 225), 16 atoms in the conventional cell
Cell: a = 6.445 Å
Tm ×4 at 0.5000 0.5000 0.0000; neighbours 8 Ru at 2.79 Å, 6 Ta at 3.22 Å, 12 Tm at 4.56 Å
Ta ×4 at 0.0000 0.5000 0.0000; neighbours 8 Ru at 2.79 Å, 6 Tm at 3.22 Å
Ru ×8 at 0.7500 0.2500 0.7500; neighbours 4 Ta at 2.79 Å, 4 Tm at 2.79 Å, 6 Ru at 3.22 Å
Volume 66.9 Å³ per formula unit, formation energy -1.81 eV per formula unit


## Relaxed crystal structures (±1.2 kcal/mol per atom)

### TiRu3
Space group Pm-3m (No. 221), 4 atoms in the conventional cell
Cell: a = 3.822 Å
Ti ×1 at 0.0000 0.0000 0.0000; neighbours 12 Ru at 2.70 Å, 6 Ti at 3.82 Å
Ru ×3 at 0.5000 0.5000 0.0000; neighbours 8 Ru at 2.70 Å, 4 Ti at 2.70 Å
Volume 55.8 Å³ per formula unit, formation energy -15 kcal/mol

---

### TmRu3
Space group I4/mmm (No. 139), 8 atoms in the conventional cell
Cell: a = 3.978 Å, c = 7.975 Å
Tm ×2 at 0.5000 0.5000 0.5000; neighbours 14 Ru at 2.81–3.99 Å, 4 Tm at 3.98 Å
Ru ×4 at 0.0000 0.5000 0.2500; neighbours 8 Ru at 2.81 Å, 4 Tm at 2.82 Å
Ru ×2 at 0.5000 0.5000 0.0000; neighbours 6 Tm at 2.81–3.99 Å, 8 Ru at 2.82 Å
Volume 63.1 Å³ per formula unit, formation energy 15 kcal/mol

---

### Tm3Ru2
Space group P6_3/m (No. 176), 10 atoms in the conventional cell
Cell: a = 7.462 Å, c = 4.628 Å
Tm ×6 at 0.3860 0.0809 0.7500; neighbours 5 Ru at 2.87–3.06 Å, 12 Tm at 3.43–4.63 Å
Ru ×2 at 0.3333 0.6667 0.7500; neighbours 9 Tm at 2.91–3.06 Å
Ru ×2 at 0.0000 0.0000 0.5000; neighbours 2 Ru at 2.31 Å, 6 Tm at 2.87 Å
Volume 111.6 Å³ per formula unit, formation energy -29 kcal/mol

---

### Tm5Ru2
Space group C2/c (No. 15), 28 atoms in the conventional cell
Cell: a = 15.367 Å, b = 6.176 Å, c = 7.186 Å, β = 97.14 °
Tm ×8 at 0.5918 0.3838 0.9174; neighbours 4 Ru at 2.71–3.84 Å, 12 Tm at 3.38–3.96 Å
Tm ×8 at 0.7183 0.9209 0.8165; neighbours 3 Ru at 2.78–2.96 Å, 11 Tm at 3.33–3.96 Å
Tm ×4 at 0.5000 0.9149 0.7500; neighbours 4 Ru at 2.83–2.86 Å, 10 Tm at 3.33–3.74 Å
Ru ×8 at 0.6100 0.2094 0.5783; neighbours 9 Tm at 2.71–3.84 Å
Volume 169.2 Å³ per formula unit, formation energy -56 kcal/mol